# Lowest-energy products of mixtures of solids, 0 K (computed, machine-learned potential)

2 As2S3 + Rb2S -> 4 AsS + Rb2S3   -19 ± 7 kcal/mol
2 SnSe + Cs2Se -> Sn + Cs2SnSe3   -19 ± 6 kcal/mol


3 Ta2O5 + 10 Sm → 6 Ta + 5 Sm2O3   -29.77 ± 0.6 eV
ZrCl4 + CuCl2: no products of lower energy found
HgBr2 + WBr6: no products of lower energy found
Cs2Te + K: no products of lower energy found
6 Co2S3 + 7 Cs2S → 3 Cs2S3 + 4 Cs2Co3S4   -3.65 ± 0.9 eV
2 Cr2Te3 + 3 Hf → 4 Cr + 3 HfTe2   -5.37 ± 0.5 eV


3 CuBr2 + 2 Sm = 3 Cu + 2 SmBr3
Formation energies (eV): CuBr2 -1.29; Sm 0.00; Cu 0.00; SmBr3 -8.59.
ΔE = 3×(0.00) + 2×(-8.59) − 3×(-1.29) − 2×(0.00) = -13.31 ± 0.2 eV

ThCl4 + CuCl2: no products of lower energy found

3 SiTe2 + 6 Pt = Pt2Si + 2 PtTe2 + 2 PtSiTe
Formation energies (eV): SiTe2 0.077; Pt 0.000; Pt2Si -1.850; PtTe2 -1.181; PtSiTe -1.645.
ΔE = 1×(-1.850) + 2×(-1.181) + 2×(-1.645) − 3×(0.077) − 6×(0.000) ≈ -7.73 ± 0.6 eV

HfF4 + PtF4: no products of lower energy found

RuSe2 + SiSe2: no products of lower energy found

AcI3 + CaI2: no products of lower energy found

UF6 + 3 Eu = U + 3 EuF2
Formation energies (eV): UF6 -23.162; Eu 0.000; U 0.000; EuF2 -12.493.
ΔE = 1×(0.000) + 3×(-12.493) − 1×(-23.162) − 3×(0.000) ≈ -14.32 ± 0.2 eV

Sc2O3 + Tm: no products of lower energy found

TbN + ErN: no products of lower energy found

3 P2Se5 + 10 Ho = 6 P + 5 Ho2Se3
Formation energies (eV): P2Se5 -0.267; Ho 0.000; P 0.000; Ho2Se3 -10.757.
ΔE = 6×(0.000) + 5×(-10.757) − 3×(-0.267) − 10×(0.000) ≈ -52.98 ± 1.2 eV


2 CsCl + PrCl3 = Cs2PrCl5   -0.45 ± 0.06 eV
OsSe2 + Li2Se: no products of lower energy found
HfO2 + Sb2O3: no products of lower energy found
3 CuSe + 2 Er = 3 Cu + Er2Se3   -9.50 ± 0.3 eV
InBr3 + DyBr3: no products of lower energy found
2 CeCl3 + 3 Tm = 2 Ce + 3 TmCl2   -0.61 ± 0.2 eV
PrI3 + CoI2: no products of lower energy found
2 BCl3 + 5 Co = 2 CoB + 3 CoCl2   -1.88 ± 0.3 eV
TcS2 + TiS2: no products of lower energy found
4 TiS2 + Re = ReS2 + 2 Ti2S3   -0.66 ± 0.4 eV


2 SrI2 + RbI ⟶ RbSr2I5
Formation energies (eV): SrI2 -5.88; RbI -3.46; RbSr2I5 -15.39.
ΔE = 1×(-15.39) − 2×(-5.88) − 1×(-3.46) = -0.17 ± 0.06 eV

Rb2O + 2 CoO ⟶ Rb2Co2O3
Formation energies (eV): Rb2O -3.36; CoO -2.41; Rb2Co2O3 -9.14.
ΔE = 1×(-9.14) − 1×(-3.36) − 2×(-2.41) = -0.96 ± 0.12 eV

TmI3 + KI: no products of lower energy found

PtO2 + TiO2: no products of lower energy found


SiO2 + Ir: no products of lower energy found

Pr2Te3 + EuTe: no products of lower energy found

GeS2 + OsS2: no products of lower energy found

Li3N + Sm -> 3 Li + SmN
Formation energies (kcal/mol): Li3N -40; Sm 0; Li 0; SmN -76.
ΔE = 3×(0) + 1×(-76) − 1×(-40) − 1×(0) = -36 ± 10 kcal/mol

HgF2 + CoF3: no products of lower energy found

TiO2 + Cu: no products of lower energy found

4 PI3 + 3 Th -> 4 P + 3 ThI4
Formation energies (kcal/mol): PI3 -5.6; Th 0.0; P 0.0; ThI4 -160.1.
ΔE = 4×(0.0) + 3×(-160.1) − 4×(-5.6) − 3×(0.0) ≈ -458 ± 9 kcal/mol

PbF4 + GaF3: no products of lower energy found

NbI5 + 5 Tl -> Nb + 5 TlI
Formation energies (kcal/mol): NbI5 -66.2; Tl 0.0; Nb 0.0; TlI -29.5.
ΔE = 1×(0.0) + 5×(-29.5) − 1×(-66.2) − 5×(0.0) ≈ -81 ± 5 kcal/mol

3 IrF4 + 4 Cr -> 3 Ir + 4 CrF3
Formation energies (kcal/mol): IrF4 -160.04; Cr 0.00; Ir 0.00; CrF3 -274.40.
ΔE = 3×(0.00) + 4×(-274.40) − 3×(-160.04) − 4×(0.00) ≈ -617 ± 9 kcal/mol